# Relaxed crystal structures (calculated, ±0.03 eV per atom)

### CuMoO4
Space group P-1 (No. 2), 24 atoms in the conventional cell
Cell: a = 6.328 Å, b = 6.961 Å, c = 7.438 Å, α = 73.21 °, β = 72.99 °, γ = 84.75 °
Cu ×2; neighbours 5 O at 1.93–2.29 Å
Cu ×2; neighbours 5 O at 1.91–2.19 Å
Mo ×2; neighbours 6 O at 1.70–2.44 Å
Mo ×2; neighbours 6 O at 1.70–2.40 Å
O ×2; neighbours 1 Cu at 1.94 Å, 3 Mo at 1.94–2.44 Å
O ×2; neighbours 1 Mo at 1.73 Å, 1 Cu at 1.91 Å
O ×2; neighbours 2 Mo at 1.93–2.40 Å, 2 Cu at 1.96–2.01 Å
O ×2; neighbours 1 Mo at 1.73 Å, 1 Cu at 1.93 Å
O ×2; neighbours 1 Mo at 1.88 Å, 2 Cu at 1.93–1.96 Å
O ×2; neighbours 1 Mo at 1.70 Å, 1 Cu at 2.19 Å
O ×2; neighbours 1 Mo at 1.70 Å, 1 Cu at 2.29 Å
O ×2; neighbours 2 Mo at 1.88–2.21 Å, 1 Cu at 1.96 Å
Volume 75.0 Å³ per formula unit, formation energy -9.55 eV per formula unit

### Ni2Nb2O9
Space group P-1 (No. 2), 26 atoms in the conventional cell
Cell: a = 4.743 Å, b = 4.745 Å, c = 13.821 Å, α = 91.54 °, β = 91.77 °, γ = 119.83 °
Nb ×2; neighbours 6 O at 1.84–2.27 Å
Nb ×2; neighbours 6 O at 1.89–2.10 Å
Ni ×2; neighbours 6 O at 1.84 Å
Ni ×2; neighbours 6 O at 1.85 Å
O ×2; neighbours 2 Ni at 1.85 Å, 1 Nb at 2.27 Å
O ×2; neighbours 2 Nb at 1.90–1.94 Å
O ×2; neighbours 2 Ni at 1.85 Å, 1 Nb at 2.05 Å
O ×2; neighbours 2 Ni at 1.85 Å, 1 Nb at 2.04 Å
O ×2; neighbours 2 Nb at 1.84–1.91 Å
O ×2; neighbours 2 Ni at 1.85 Å, 1 Nb at 2.07 Å
O ×2; neighbours 2 Ni at 1.84 Å, 1 Nb at 2.10 Å
O ×2; neighbours 2 Ni at 1.85 Å, 1 Nb at 2.08 Å
O ×2; neighbours 2 Nb at 1.89–1.94 Å
Volume 134.7 Å³ per formula unit, formation energy -22.98 eV per formula unit

### Li2Cu3F11
Space group P-1 (No. 2), 32 atoms in the conventional cell
Cell: a = 6.311 Å, b = 7.166 Å, c = 8.843 Å, α = 86.55 °, β = 84.30 °, γ = 76.40 °
Li ×2; neighbours 4 F at 1.79–2.01 Å
Li ×2; neighbours 4 F at 1.78–2.04 Å
Cu ×2; neighbours 6 F at 1.80–1.94 Å
Cu ×2; neighbours 6 F at 1.82–1.93 Å
Cu ×1; neighbours 6 F at 1.81–1.89 Å
Cu ×1; neighbours 6 F at 1.84–1.89 Å
F ×2; neighbours 2 Cu at 1.86 Å
F ×2; neighbours 1 Cu at 1.82 Å, 2 Li at 1.88–1.93 Å
F ×2; neighbours 1 Li at 1.79 Å, 1 Cu at 1.80 Å
F ×2; neighbours 2 Cu at 1.86 Å
F ×2; neighbours 2 Cu at 1.92 Å, 1 Li at 2.01 Å
F ×2; neighbours 2 Cu at 1.91–1.94 Å, 1 Li at 2.04 Å
F ×2; neighbours 2 Cu at 1.86–1.89 Å
F ×2; neighbours 2 Cu at 1.84–1.89 Å
F ×2; neighbours 2 Cu at 1.87–1.89 Å
F ×2; neighbours 1 Cu at 1.84 Å, 2 Li at 1.84–1.98 Å
F ×2; neighbours 1 Li at 1.78 Å, 1 Cu at 1.81 Å
Volume 193.3 Å³ per formula unit, formation energy -28.96 eV per formula unit

* * *

# Relaxed crystal structure (±0.7 kcal/mol per atom)

### CsMg6YO8
Space group P1 (No. 1), 16 atoms in the conventional cell
Cell: a = 3.366 Å, b = 8.200 Å, c = 8.627 Å, α = 76.02 °, β = 89.92 °, γ = 89.81 °
Cs ×1; neighbours 10 O at 2.99–3.94 Å
Y ×1; neighbours 7 O at 2.16–2.98 Å
Mg ×1; neighbours 4 O at 1.97–2.02 Å
Mg ×1; neighbours 4 O at 1.94–2.07 Å
Mg ×1; neighbours 4 O at 1.94–1.98 Å
Mg ×1; neighbours 4 O at 1.98–2.12 Å
Mg ×1; neighbours 4 O at 1.88–2.00 Å
Mg ×1; neighbours 4 O at 1.88–2.06 Å
O ×1; neighbours 2 Mg at 2.00 Å, 1 Y at 2.20 Å, 2 Cs at 3.07–3.11 Å
O ×1; neighbours 3 Mg at 2.01–2.06 Å, 1 Y at 2.41 Å, 2 Cs at 3.93 Å
O ×1; neighbours 3 Mg at 1.91–1.98 Å, 2 Y at 2.56 Å, 1 Cs at 3.70 Å
O ×1; neighbours 4 Mg at 1.97–2.01 Å
O ×1; neighbours 3 Mg at 1.96–1.98 Å, 1 Y at 2.98 Å, 2 Cs at 2.99 Å
O ×1; neighbours 4 Mg at 1.94–2.12 Å, 2 Cs at 3.22 Å
O ×1; neighbours 2 Mg at 1.93–2.02 Å, 2 Y at 2.16 Å
O ×1; neighbours 3 Mg at 1.88–1.94 Å, 1 Cs at 3.37 Å
Volume 231.0 Å³ per formula unit, formation energy -1029 kcal/mol